# Relaxed crystal structure (calculated, from a machine-learned potential, ±0.03 eV/atom)

### Pb2CrF7
Space group P2_1/c (No. 14), 40 atoms in the conventional cell
Cell: a = 5.433 Å, b = 11.152 Å, c = 9.471 Å, β = 91.25 °
Cr ×4 at 0.6998 0.1327 0.2931; neighbours 6 F at 1.88–1.93 Å
Pb ×4 at 0.7833 0.8113 0.4431; neighbours 6 F at 2.32–2.89 Å
Pb ×4 at 0.7587 0.4391 0.3638; neighbours 8 F at 2.39–2.73 Å
F ×4 at 0.8812 0.6132 0.4942; neighbours 3 Pb at 2.32–2.42 Å
F ×4 at 0.4455 0.0328 0.3547; neighbours 1 Cr at 1.88 Å, 2 Pb at 2.55–2.89 Å
F ×4 at 0.5989 0.0935 0.1050; neighbours 1 Cr at 1.90 Å, 2 Pb at 2.49–2.62 Å
F ×4 at 0.7909 0.1761 0.4809; neighbours 1 Cr at 1.90 Å, 1 Pb at 2.41 Å
F ×4 at 0.9181 0.9984 0.3030; neighbours 1 Cr at 1.91 Å, 2 Pb at 2.48–2.59 Å
F ×4 at 0.4698 0.2630 0.2855; neighbours 1 Cr at 1.92 Å, 2 Pb at 2.60–2.61 Å
F ×4 at 0.9587 0.2414 0.2403; neighbours 1 Cr at 1.93 Å, 2 Pb at 2.39–2.73 Å
Volume 143.4 Å³ per formula unit, formation energy -2.616 eV/atom